Relaxed crystal structures (computed, ±0.05 eV per atom)

Be3Tc
Space group Pm-3m (No. 221), 4 atoms in the conventional cell
Cell: a = 3.365 Å
Be ×3 at 0.5000 0.0000 0.0000; neighbours 4 Tc at 2.38 Å, 8 Be at 2.38 Å
Tc ×1 at 0.5000 0.5000 0.5000; neighbours 12 Be at 2.38 Å, 6 Tc at 3.36 Å
Volume 38.1 Å³ per formula unit, formation energy -1.02 eV per formula unit
Same arrangement of atoms: ZrCd3, DyPd3, LaTl3, TiRh3

BeTi2Tc
Space group Imm2 (No. 44), 8 atoms in the conventional cell
Cell: a = 3.175 Å, b = 4.161 Å, c = 8.548 Å
Ti ×2 at 0.5000 0.5000 0.1351; neighbours 4 Be at 2.63 Å, 4 Tc at 2.67–2.97 Å, 6 Ti at 2.77–3.17 Å
Ti ×2 at 0.5000 0.0000 0.3694; neighbours 4 Tc at 2.62 Å, 4 Be at 2.73–2.92 Å, 6 Ti at 2.77–3.17 Å
Be ×2 at 0.0000 0.0000 0.1092; neighbours 2 Tc at 2.48 Å, 8 Ti at 2.63–2.92 Å
Tc ×2 at 0.0000 0.5000 0.3864; neighbours 2 Be at 2.48 Å, 8 Ti at 2.62–2.97 Å, 2 Tc at 3.17 Å
Volume 56.5 Å³ per formula unit, formation energy -0.58 eV per formula unit

BeZr2Tc
Space group P4/mmm (No. 123), 4 atoms in the conventional cell
Cell: a = 4.517 Å, c = 3.307 Å
Zr ×2 at 0.0000 0.5000 0.0000; neighbours 4 Tc at 2.80 Å, 4 Be at 2.80 Å, 6 Zr at 3.19–3.31 Å
Be ×1 at 0.0000 0.0000 0.5000; neighbours 8 Zr at 2.80 Å
Tc ×1 at 0.5000 0.5000 0.5000; neighbours 8 Zr at 2.80 Å, 2 Tc at 3.31 Å
Volume 67.5 Å³ per formula unit, formation energy -0.99 eV per formula unit


Relaxed crystal structures (±0.07 eV/atom)

BeTe
Space group F-43m (No. 216), 8 atoms in the conventional cell
Cell: a = 5.599 Å
Be ×4 at 0.7500 0.2500 0.7500; neighbours 4 Te at 2.42 Å
Te ×4 at 0.0000 0.0000 0.0000; neighbours 4 Be at 2.42 Å
Volume 43.9 Å³ per formula unit, formation energy -0.559 eV/atom

Be26ThU
Space group F432 (No. 209), 112 atoms in the conventional cell
Cell: a = 10.235 Å
Th ×4 at 0.5000 0.5000 0.5000; neighbours 24 Be at 3.02 Å
U ×4 at 0.0000 0.5000 0.5000; neighbours 24 Be at 2.99 Å
Be ×96 at 0.1358 0.7483 0.4257; neighbours 10 Be at 2.14–2.34 Å, 1 U at 2.99 Å, 1 Th at 3.02 Å
Be ×8 at 0.7500 0.7500 0.7500; neighbours 12 Be at 2.14 Å
Volume 268.0 Å³ per formula unit, formation energy -0.156 eV/atom